## Mixtures of solids and their lowest-energy products at 0 K (calculated)

ZrF4 + WF6: no products of lower energy found
2 NaF + Ba → 2 Na + BaF2   -61 ± 10 kJ/mol
4 IrF3 + 3 BaF2 → Ir + 3 BaIrF6   -266 ± 50 kJ/mol
Tm2S3 + Pu → PuS + 2 TmS   -139 ± 50 kJ/mol
6 GeBr2 + 4 Fe → 5 Ge + 4 FeBr2 + GeBr4   -281 ± 40 kJ/mol
TcF4 + Pd: no products of lower energy found
ZrBr4 + CoBr2: no products of lower energy found
Gd2S3 + Pt: no products of lower energy found

* * *

Ga2Te3 + 3 Eu -> 2 Ga + 3 EuTe   -230 ± 7 kcal/mol
2 Bi2O3 + 3 Zr -> 4 Bi + 3 ZrO2   -515 ± 6 kcal/mol